Crystal structures (computed, ±1.2 kcal/mol per atom)

### IrH
Space group P1 (No. 1), 4 atoms in the conventional cell
Cell: a = 2.750 Å, b = 2.789 Å, c = 5.328 Å, α = 86.43 °, β = 76.02 °, γ = 61.30 °
H ×1 at 0.4261 0.0808 0.4750; neighbours 6 Ir at 1.80–2.50 Å
H ×1 at 0.5395 0.9614 0.9480; neighbours 4 Ir at 1.78–2.13 Å
Ir ×1 at 0.3754 0.4882 0.1756; neighbours 5 H at 1.78–2.50 Å
Ir ×1 at 0.6589 0.4696 0.6521; neighbours 5 H at 1.80–2.13 Å
Volume 17.4 Å³ per formula unit, formation energy 21 kcal/mol

### Sr3DyRhO6
Space group R-3c (No. 167), 66 atoms in the conventional cell
Cell: a = 9.717 Å, c = 11.317 Å
Sr ×18 at 0.0367 0.7033 0.5833; neighbours 8 O at 2.52–2.71 Å
Dy ×6 at 0.0000 0.0000 0.7500; neighbours 6 O at 2.27 Å
Rh ×6 at 0.0000 0.0000 0.5000; neighbours 6 O at 2.08 Å
O ×36 at 0.1795 0.0229 0.6120; neighbours 1 Rh at 2.08 Å, 1 Dy at 2.27 Å, 4 Sr at 2.52–2.71 Å
Volume 154.2 Å³ per formula unit, formation energy -731 kcal/mol

### La3PrCo8P8
Space group P4/mmm (No. 123), 20 atoms in the conventional cell
Cell: a = 3.861 Å, c = 20.743 Å
La ×2 at 0.5000 0.5000 0.2446; neighbours 10 P at 3.11–3.79 Å, 8 Co at 3.27 Å, 4 La at 3.86 Å
La ×1 at 0.0000 0.0000 0.5000; neighbours 10 P at 3.12–3.78 Å, 8 Co at 3.28 Å, 4 La at 3.86 Å
Pr ×1 at 0.0000 0.0000 0.0000; neighbours 10 P at 3.02–3.58 Å, 8 Co at 3.11 Å, 4 Pr at 3.86 Å
Co ×4 at 0.5000 0.0000 0.1176; neighbours 4 P at 2.24 Å, 4 Co at 2.73 Å, 2 Pr at 3.11 Å, 2 La at 3.27 Å
Co ×4 at 0.0000 0.5000 0.3724; neighbours 4 P at 2.24 Å, 4 Co at 2.73 Å, 4 La at 3.28 Å
P ×2 at 0.0000 0.0000 0.1724; neighbours 4 Co at 2.24 Å, 4 La at 3.11 Å, 1 Pr at 3.58 Å
P ×2 at 0.5000 0.5000 0.4271; neighbours 4 Co at 2.24 Å, 5 La at 3.12–3.78 Å
P ×2 at 0.0000 0.0000 0.6822; neighbours 4 Co at 2.24 Å, 5 La at 3.12–3.78 Å
P ×2 at 0.5000 0.5000 0.9380; neighbours 4 Co at 2.25 Å, 4 Pr at 3.02 Å, 1 La at 3.79 Å
Volume 309.2 Å³ per formula unit, formation energy -473 kcal/mol

### Nd3Al3Si3N2O12
Space group C2 (No. 5), 46 atoms in the conventional cell
Cell: a = 13.518 Å, b = 8.032 Å, c = 4.855 Å, β = 90.97 °
Nd ×4 at 0.7034 0.2844 0.5047; neighbours 7 O at 2.21–2.86 Å, 1 N at 2.61 Å
Nd ×2 at 0.5000 0.9156 0.5000; neighbours 6 O at 2.33–2.74 Å, 2 N at 2.48 Å
Al ×4 at 0.3888 0.6243 0.0252; neighbours 5 O at 1.75–2.25 Å
Al ×2 at 0.5000 0.5026 0.5000; neighbours 6 O at 1.85–1.97 Å
Si ×4 at 0.3311 0.0022 0.0423; neighbours 3 O at 1.62–1.65 Å, 1 N at 1.68 Å
Si ×2 at 0.5000 0.2394 0.0000; neighbours 2 O at 1.65 Å, 2 N at 1.71 Å
N ×4 at 0.4197 0.1212 0.1871; neighbours 2 Si at 1.68–1.71 Å, 2 Nd at 2.48–2.61 Å
O ×4 at 0.4668 0.6751 0.7511; neighbours 3 Al at 1.76–2.25 Å, 1 Nd at 2.33 Å
O ×4 at 0.3421 0.8148 0.1789; neighbours 1 Si at 1.65 Å, 1 Al at 1.82 Å, 2 Nd at 2.49–2.74 Å
O ×4 at 0.1179 0.9876 0.6956; neighbours 2 Al at 1.75–1.85 Å, 1 Nd at 2.21 Å
O ×4 at 0.3321 0.9908 0.7087; neighbours 1 Si at 1.62 Å, 3 Nd at 2.57–2.62 Å
O ×4 at 0.2261 0.0714 0.1644; neighbours 1 Si at 1.64 Å, 1 Al at 1.84 Å, 2 Nd at 2.52–2.86 Å
O ×4 at 0.4394 0.3494 0.7653; neighbours 1 Si at 1.65 Å, 1 Al at 1.97 Å, 1 Nd at 2.37 Å
Volume 263.5 Å³ per formula unit, formation energy -1717 kcal/mol

### Co5Cu3La7SmO20
Space group P1 (No. 1), 144 atoms in the conventional cell
Cell: a = 10.653 Å, b = 11.165 Å, c = 17.841 Å, α = 71.78 °, β = 72.64 °, γ = 90.00 °
La: neighbours 9 O at 2.33–3.41 Å
Sm: neighbours 8 O at 2.28–3.14 Å
Co: neighbours 4 to 6 O at 1.90–2.27 Å
Cu: neighbours 6 O at 1.90–2.40 Å
O: neighbours 0 to 2 Co at 1.90–2.27 Å, 1 to 4 La at 2.33–3.41 Å, 0 to 2 Cu at 1.90–2.40 Å, 0 to 2 Sm at 2.28–3.14 Å
Volume 478.4 Å³ per formula unit, formation energy -2087 kcal/mol

### NaLa2Ti2P3S3O24
Space group P1 (No. 1), 105 atoms in the conventional cell
Cell: a = 8.380 Å, b = 8.471 Å, c = 23.409 Å, α = 89.43 °, β = 89.30 °, γ = 60.37 °
Na: neighbours 6 to 8 O at 2.29–3.03 Å
La: neighbours 7 to 8 O at 2.28–3.37 Å
Ti: neighbours 6 O at 1.80–2.18 Å
P: neighbours 4 O at 1.49–1.59 Å
S: neighbours 4 O at 1.44–1.51 Å
O: neighbours 0 to 1 P at 1.49–1.59 Å, 0 to 1 Ti at 1.80–2.18 Å, 0 to 2 La at 2.28–3.37 Å, 0 to 1 S at 1.44–1.51 Å, 0 to 1 Na at 2.29–3.03 Å
Volume 481.4 Å³ per formula unit, formation energy -2076 kcal/mol

### Li2FeVH2P2O10
Space group P-1 (No. 2), 36 atoms in the conventional cell
Cell: a = 6.855 Å, b = 7.270 Å, c = 7.842 Å, α = 91.32 °, β = 92.51 °, γ = 117.68 °
Li ×2 at 0.0702 0.8227 0.6771; neighbours 5 O at 1.97–2.13 Å
Li ×2 at 0.4309 0.1732 0.8240; neighbours 5 O at 1.96–2.11 Å
V ×1 at 0.0000 0.0000 0.0000; neighbours 6 O at 1.97–2.01 Å
V ×1 at 0.5000 0.5000 0.5000; neighbours 6 O at 1.99–2.03 Å
Fe ×1 at 0.0000 0.5000 0.0000; neighbours 6 O at 1.99–2.02 Å
Fe ×1 at 0.5000 0.0000 0.5000; neighbours 6 O at 1.96–2.04 Å
P ×2 at 0.4790 0.7694 0.8437; neighbours 4 O at 1.53 Å
P ×2 at 0.0193 0.2289 0.6567; neighbours 4 O at 1.52–1.55 Å
H ×2 at 0.7863 0.6532 0.8533; neighbours 1 O at 0.98 Å
H ×2 at 0.2875 0.6568 0.3516; neighbours 1 O at 0.98 Å
O ×2 at 0.3253 0.6632 0.9866; neighbours 1 P at 1.53 Å, 1 Fe at 1.99 Å, 1 Li at 2.07 Å
O ×2 at 0.1132 0.1161 0.7735; neighbours 1 P at 1.55 Å, 1 V at 2.01 Å, 2 Li at 2.04–2.13 Å
O ×2 at 0.3830 0.8809 0.7287; neighbours 1 P at 1.54 Å, 2 Li at 2.00–2.11 Å, 1 Fe at 2.04 Å
O ×2 at 0.6920 0.9325 0.9387; neighbours 1 P at 1.53 Å, 1 V at 1.97 Å, 1 Li at 2.09 Å
O ×2 at 0.1930 0.9341 0.4395; neighbours 1 P at 1.53 Å, 1 Fe at 1.96 Å, 1 Li at 2.10 Å
O ×2 at 0.5252 0.6158 0.7387; neighbours 1 P at 1.53 Å, 1 V at 2.00 Å
O ×2 at 0.1758 0.3355 0.5149; neighbours 1 P at 1.54 Å, 1 V at 1.99 Å, 1 Li at 2.08 Å
O ×2 at 0.0267 0.6169 0.2400; neighbours 1 P at 1.52 Å, 1 Fe at 2.01 Å
O ×2 at 0.9408 0.7223 0.8963; neighbours 1 H at 0.98 Å, 1 Li at 1.97 Å, 1 V at 2.01 Å, 1 Fe at 2.02 Å
O ×2 at 0.4418 0.7236 0.3950; neighbours 1 H at 0.98 Å, 1 Li at 1.96 Å, 1 Fe at 2.01 Å, 1 V at 2.03 Å
Volume 172.7 Å³ per formula unit, formation energy -951 kcal/mol

### Mg41Ce5
Space group I4/m (No. 87), 92 atoms in the conventional cell
Cell: a = 14.699 Å, c = 10.349 Å
Ce ×8 at 0.9293 0.7367 0.5000; neighbours 18 Mg at 3.41–4.15 Å
Ce ×2 at 0.0000 0.0000 0.0000; neighbours 20 Mg at 3.72–3.95 Å
Mg ×8 at 0.8780 0.2217 0.0000; neighbours 12 Mg at 3.09–3.51 Å, 2 Ce at 3.49–3.72 Å
Mg ×16 at 0.1324 0.4235 0.2422; neighbours 10 Mg at 3.00–3.49 Å, 2 Ce at 3.65–3.67 Å
Mg ×2 at 0.0000 0.0000 0.5000; neighbours 8 Mg at 3.03 Å, 4 Ce at 4.01 Å
Mg ×16 at 0.6363 0.5773 0.8105; neighbours 9 Mg at 2.96–3.51 Å, 3 Ce at 3.47–3.95 Å
Mg ×16 at 0.7273 0.4392 0.3529; neighbours 10 Mg at 2.96–3.22 Å, 2 Ce at 3.69–3.78 Å
Mg ×8 at 0.2165 0.3397 0.0000; neighbours 10 Mg at 2.95–3.21 Å, 2 Ce at 3.41–3.47 Å
Mg ×8 at 0.0099 0.4026 0.0000; neighbours 9 Mg at 2.88–3.29 Å, 2 Ce at 3.65–4.15 Å
Mg ×8 at 0.7500 0.7500 0.2500; neighbours 10 Mg at 2.95–3.23 Å, 2 Ce at 3.70 Å
Volume 1118.0 Å³ per formula unit, formation energy -70 kcal/mol